Crystal structures of LiFe4B4O12 (calculated, from a machine-learned potential, ±7 meV/atom)

1) P2_1, 228.7 Å³ per formula unit, energy above the lowest 0 meV/atom; a = 5.172 Å, b = 8.912 Å, c = 9.923 Å, β = 90.7 °
   Li: 4 O at 1.91–2.11 Å
   Fe: 5 O at 1.83–2.20 Å
   B: 3 O at 1.34–1.39 Å
   O: 1 B at 1.34–1.39 Å, 1 to 2 Fe at 1.83–2.20 Å, 0 to 1 Li at 1.91–2.11 Å
2) P1, 229.4 Å³ per formula unit, energy above the lowest 4 meV/atom; a = 5.185 Å, b = 8.906 Å, c = 11.077 Å, α = 112.3 °, β = 102.9 °, γ = 90.6 °
   Li: 4 to 5 O at 1.91–2.43 Å
   Fe: 5 O at 1.81–2.18 Å
   B: 3 O at 1.33–1.41 Å
   O: 1 B at 1.33–1.41 Å, 1 to 2 Fe at 1.81–2.18 Å, 0 to 1 Li at 1.91–2.43 Å
3) P1, 229.3 Å³ per formula unit, energy above the lowest 3 meV/atom; a = 5.168 Å, b = 8.913 Å, c = 9.957 Å, α = 90.1 °, β = 90.7 °, γ = 90.0 °
   Li: 4 to 5 O at 1.91–2.42 Å
   Fe: 5 O at 1.83–2.16 Å
   B: 3 O at 1.32–1.41 Å
   O: 1 B at 1.32–1.41 Å, 1 to 2 Fe at 1.83–2.16 Å, 0 to 1 Li at 1.91–2.42 Å

* * *

Crystal structures of LiFe4P3O12 (±13 kJ/mol)

A) R3c, 248.3 Å³ per formula unit, relative energy 78.5 kJ/mol
   Li: 6 O at 1.91–2.28 Å
   Fe: 5 to 6 O at 2.01–2.30 Å
   P: 4 O at 1.51–1.55 Å
   O: 1 P at 1.51–1.55 Å, 1 to 2 Fe at 2.01–2.30 Å, 0 to 1 Li at 1.91–2.28 Å

B) I-42d, 206.6 Å³ per formula unit, relative energy 0.0 kJ/mol
   Li: 4 O at 2.19 Å
   Fe: 6 O at 2.01–2.24 Å
   P: 4 O at 1.53–1.56 Å
   O: 1 P at 1.53–1.56 Å, 2 Fe at 2.01–2.24 Å, 0 to 1 Li at 2.19 Å

C) C2/c, 220.6 Å³ per formula unit, relative energy 11.5 kJ/mol
   Li: 6 O at 2.28–2.39 Å
   Fe: 4 to 6 O at 1.93–2.27 Å
   P: 4 O at 1.52–1.57 Å
   O: 1 P at 1.52–1.57 Å, 1 to 2 Fe at 1.93–2.27 Å, 0 to 2 Li at 2.28–2.39 Å

* * *

Crystal structures of LiFe5O8 (±2 kcal/mol)

1) F-43m, 144.8 Å³ per formula unit, energy above the lowest 10.0 kcal/mol; a = 8.335 Å
   Li: 4 O at 1.95 Å
   Fe: 4 to 6 O at 1.90–2.06 Å
   O: 3 to 4 Fe at 1.90–2.06 Å, 0 to 1 Li at 1.95 Å

2) R-3m, 142.2 Å³ per formula unit, energy above the lowest 4.3 kcal/mol; a = 5.880 Å, c = 14.252 Å
   Li: 6 O at 2.07 Å
   Fe: 4 to 6 O at 1.87–2.04 Å
   O: 3 to 4 Fe at 1.87–2.04 Å, 0 to 1 Li at 2.07 Å

3) P1, 142.7 Å³ per formula unit, energy above the lowest 4.1 kcal/mol; a = 8.291 Å, b = 8.297 Å, c = 16.599 Å, α = 90.4 °, β = 90.3 °, γ = 90.1 °
   Li: 6 O at 2.00–2.18 Å
   Fe: 4 to 6 O at 1.81–2.15 Å
   O: 2 to 4 Fe at 1.81–2.15 Å, 0 to 2 Li at 2.00–2.18 Å

4) P4_332, 142.6 Å³ per formula unit, energy above the lowest 0.0 kcal/mol; a = 8.293 Å
   Li: 6 O at 2.09 Å
   Fe: 4 to 6 O at 1.87–2.06 Å
   O: 3 to 4 Fe at 1.87–2.06 Å, 0 to 1 Li at 2.09 Å